## Relaxed crystal structures (computed, ±0.03 eV/atom)

Ba16Tb8Sn3Nb5O48
Space group P4 (No. 75), 80 atoms in the conventional cell
Cell: a = 5.940 Å, c = 33.839 Å
Ba ×2; neighbours 12 O at 2.82–3.20 Å
Ba ×2; neighbours 12 O at 2.80–3.19 Å
Ba ×2; neighbours 12 O at 2.79–3.20 Å
Ba ×2; neighbours 12 O at 2.83–3.21 Å
Ba ×2; neighbours 12 O at 2.81–3.20 Å
Ba ×2; neighbours 12 O at 2.81–3.21 Å
Ba ×2; neighbours 12 O at 2.82–3.20 Å
Ba ×2; neighbours 12 O at 2.81–3.19 Å
Tb ×1; neighbours 6 O at 2.17–2.25 Å
Tb ×1; neighbours 6 O at 2.25 Å
Tb ×1; neighbours 6 O at 2.18–2.27 Å
Tb ×1; neighbours 6 O at 2.14–2.21 Å
Tb ×1; neighbours 6 O at 2.20–2.26 Å
Tb ×1; neighbours 6 O at 2.08–2.21 Å
Tb ×1; neighbours 6 O at 2.18–2.26 Å
Tb ×1; neighbours 6 O at 2.09–2.21 Å
Nb ×1; neighbours 6 O at 1.98–2.05 Å
Nb ×1; neighbours 6 O at 1.98 Å
Nb ×1; neighbours 6 O at 1.98–2.02 Å
Nb ×1; neighbours 6 O at 1.98–2.02 Å
Nb ×1; neighbours 6 O at 1.98–2.04 Å
Sn ×1; neighbours 6 O at 2.02–2.07 Å
Sn ×1; neighbours 6 O at 2.04–2.15 Å
Sn ×1; neighbours 6 O at 2.03–2.13 Å
O ×1; neighbours 2 Tb at 2.09–2.17 Å, 4 Ba at 2.97 Å
O ×4; neighbours 1 Nb at 1.98 Å, 1 Tb at 2.25 Å, 4 Ba at 2.80–3.20 Å
O ×1; neighbours 1 Nb at 1.99 Å, 1 Tb at 2.26 Å, 4 Ba at 2.97 Å
O ×1; neighbours 1 Nb at 2.05 Å, 1 Sn at 2.13 Å, 4 Ba at 2.97 Å
O ×4; neighbours 1 Nb at 1.99 Å, 1 Tb at 2.25 Å, 4 Ba at 2.80–3.20 Å
O ×1; neighbours 1 Nb at 1.98 Å, 1 Tb at 2.27 Å, 4 Ba at 2.97 Å
O ×1; neighbours 1 Nb at 1.99 Å, 1 Tb at 2.25 Å, 4 Ba at 2.97 Å
O ×4; neighbours 1 Nb at 1.98 Å, 1 Tb at 2.25 Å, 4 Ba at 2.79–3.21 Å
O ×1; neighbours 1 Nb at 2.02 Å, 1 Tb at 2.21 Å, 4 Ba at 2.97 Å
O ×1; neighbours 1 Nb at 1.99 Å, 1 Tb at 2.25 Å, 4 Ba at 2.97 Å
O ×4; neighbours 1 Sn at 2.07 Å, 1 Tb at 2.14 Å, 4 Ba at 2.86–3.06 Å
O ×1; neighbours 1 Sn at 2.02 Å, 1 Tb at 2.20 Å, 4 Ba at 2.97 Å
O ×1; neighbours 1 Sn at 2.03 Å, 1 Tb at 2.18 Å, 4 Ba at 2.97 Å
O ×4; neighbours 1 Nb at 1.98 Å, 1 Tb at 2.26 Å, 4 Ba at 2.81–3.21 Å
O ×1; neighbours 1 Nb at 2.02 Å, 1 Tb at 2.21 Å, 4 Ba at 2.97 Å
O ×1; neighbours 1 Nb at 2.02 Å, 1 Tb at 2.20 Å, 4 Ba at 2.97 Å
O ×4; neighbours 1 Sn at 2.05 Å, 1 Tb at 2.15 Å, 4 Ba at 2.86–3.06 Å
O ×1; neighbours 1 Nb at 2.03 Å, 1 Sn at 2.15 Å, 4 Ba at 2.97 Å
O ×1; neighbours 1 Sn at 2.04 Å, 1 Tb at 2.20 Å, 4 Ba at 2.97 Å
O ×4; neighbours 1 Nb at 1.98 Å, 1 Tb at 2.26 Å, 4 Ba at 2.81–3.20 Å
O ×1; neighbours 1 Sn at 2.03 Å, 1 Tb at 2.19 Å, 4 Ba at 2.97 Å
O ×1; neighbours 2 Tb at 2.08–2.18 Å, 4 Ba at 2.97 Å
O ×4; neighbours 1 Sn at 2.06 Å, 1 Tb at 2.15 Å, 4 Ba at 2.86–3.07 Å
O ×1; neighbours 1 Nb at 2.04 Å, 1 Tb at 2.21 Å, 4 Ba at 2.97 Å
Volume 1194.0 Å³ per formula unit, formation energy -3.258 eV/atom

---

Ba6Tb3Sn2NbO18
Space group Cm (No. 8), 180 atoms in the conventional cell
Cell: a = 10.270 Å, b = 5.927 Å, c = 43.985 Å, β = 90.20 °
Tb: neighbours 6 O at 2.13–2.37 Å
Ba: neighbours 12 O at 2.59–3.49 Å
Nb: neighbours 6 O at 1.89–2.12 Å
Sn: neighbours 6 O at 1.99–2.19 Å
O: neighbours 0 to 2 Tb at 2.13–2.37 Å, 4 Ba at 2.59–3.49 Å, 0 to 2 Sn at 1.99–2.19 Å, 0 to 1 Nb at 1.89–2.12 Å
Volume 446.3 Å³ per formula unit, formation energy -3.097 eV/atom

* * *

## Relaxed crystal structures (±3 kJ/mol per atom)

BaYSnNbO6
Space group Cc (No. 9), 40 atoms in the conventional cell
Cell: a = 8.448 Å, b = 8.435 Å, c = 8.479 Å, β = 90.49 °
Ba ×4 at 0.0000 0.0024 0.2447; neighbours 12 O at 2.77–3.25 Å
Y ×4 at 0.2471 0.7434 0.9978; neighbours 6 O at 2.19–2.31 Å
Nb ×4 at 0.2401 0.2588 0.9892; neighbours 6 O at 1.88–2.17 Å
Sn ×4 at 0.9436 0.5477 0.1956; neighbours 3 O at 2.16–2.19 Å
O ×4 at 0.7618 0.5075 0.0199; neighbours 1 Nb at 2.14 Å, 1 Sn at 2.16 Å, 1 Y at 2.24 Å, 2 Ba at 2.93–3.20 Å
O ×4 at 0.0194 0.7723 0.4999; neighbours 1 Nb at 1.89 Å, 1 Y at 2.30 Å, 2 Ba at 2.82–2.91 Å
O ×4 at 0.2719 0.4792 0.0098; neighbours 1 Nb at 1.89 Å, 1 Y at 2.24 Å, 2 Ba at 2.77–2.98 Å
O ×4 at 0.9894 0.2587 0.5310; neighbours 1 Nb at 2.14 Å, 1 Sn at 2.19 Å, 1 Y at 2.20 Å, 2 Ba at 2.85–3.25 Å
O ×4 at 0.7639 0.2570 0.2700; neighbours 1 Nb at 1.88 Å, 1 Y at 2.31 Å, 2 Ba at 2.94–3.05 Å
O ×4 at 0.7628 0.7237 0.2421; neighbours 1 Sn at 2.17 Å, 1 Nb at 2.17 Å, 1 Y at 2.19 Å, 2 Ba at 2.90–3.09 Å
Volume 151.1 Å³ per formula unit, formation energy -2896 kJ/mol

BaYSnNbO6
Space group F-43m (No. 216), 40 atoms in the conventional cell
Cell: a = 8.357 Å
Ba ×4 at 0.0000 0.5000 0.5000; neighbours 12 O at 2.96 Å
Y ×4 at 0.2500 0.2500 0.7500; neighbours 6 O at 2.20 Å
Nb ×4 at 0.2500 0.2500 0.2500; neighbours 6 O at 1.98 Å
Sn ×4 at 0.5000 0.5000 0.5000
O ×24 at 0.9864 0.2500 0.7500; neighbours 1 Nb at 1.98 Å, 1 Y at 2.20 Å, 2 Ba at 2.96 Å
Volume 145.9 Å³ per formula unit, formation energy -2781 kJ/mol
Same arrangement of atoms: LiBaBiZrO6

Ba3SrNb2O9
Space group P6_3/mmc (No. 194), 30 atoms in the conventional cell
Cell: a = 5.980 Å, c = 15.798 Å
Ba ×2 at 0.0000 0.0000 0.7500; neighbours 12 O at 2.93–2.99 Å
Ba ×4 at 0.6667 0.3333 0.3745; neighbours 9 O at 2.73–3.01 Å
Sr ×2 at 0.0000 0.0000 0.5000; neighbours 6 O at 2.41 Å
Nb ×4 at 0.6667 0.3333 0.6562; neighbours 6 O at 1.87–2.15 Å
O ×6 at 0.9674 0.4837 0.7500; neighbours 2 Nb at 2.15 Å, 4 Ba at 2.73–2.99 Å
O ×12 at 0.3444 0.1722 0.8973; neighbours 1 Nb at 1.87 Å, 1 Sr at 2.41 Å, 3 Ba at 2.93–3.01 Å
Volume 244.7 Å³ per formula unit, formation energy -4643 kJ/mol
Same arrangement of atoms: Ba3SrTa2O9

Ba2Sr3Nb10O30
Space group P2 (No. 3), 45 atoms in the conventional cell
Cell: a = 12.419 Å, b = 3.984 Å, c = 12.428 Å, β = 90.84 °
Ba ×2 at 0.3419 0.4866 0.1845; neighbours 14 O at 2.71–3.55 Å
Sr ×2 at 0.1400 0.5033 0.6974; neighbours 11 O at 2.55–3.19 Å
Sr ×1 at 0.5000 0.4824 0.5000; neighbours 12 O at 2.57–2.94 Å
Nb ×2 at 0.7149 0.9954 0.5765; neighbours 6 O at 1.85–2.14 Å
Nb ×2 at 0.7929 0.0058 0.0713; neighbours 6 O at 1.82–2.19 Å
Nb ×2 at 0.5835 0.9962 0.2895; neighbours 6 O at 1.86–2.14 Å
Nb ×2 at 0.0734 0.0096 0.2037; neighbours 6 O at 1.81–2.17 Å
Nb ×1 at 0.0000 0.0081 0.5000; neighbours 6 O at 1.82–2.16 Å
Nb ×1 at 0.5000 0.0039 0.0000; neighbours 6 O at 1.82–2.16 Å
O ×2 at 0.5749 0.9509 0.6468; neighbours 2 Nb at 1.97–2.14 Å, 2 Sr at 2.76–2.94 Å, 2 Ba at 2.97–3.16 Å
O ×2 at 0.9250 0.9455 0.1534; neighbours 2 Nb at 1.93–1.95 Å, 2 Sr at 2.69–3.01 Å
O ×2 at 0.6251 0.9568 0.4394; neighbours 2 Nb at 1.93–2.03 Å, 2 Sr at 2.57–2.72 Å
O ×2 at 0.1413 0.9639 0.0660; neighbours 2 Nb at 1.91–1.93 Å, 2 Ba at 3.45–3.55 Å
O ×2 at 0.8407 0.9481 0.4860; neighbours 2 Nb at 1.95–2.00 Å, 2 Sr at 2.90–3.19 Å
O ×2 at 0.6564 0.9458 0.9932; neighbours 2 Nb at 1.96 Å, 2 Ba at 2.87–3.09 Å
O ×2 at 0.4973 0.9543 0.1567; neighbours 2 Nb at 1.96 Å, 2 Ba at 2.71–2.89 Å
O ×2 at 0.9977 0.9614 0.3442; neighbours 2 Nb at 1.94–2.00 Å, 2 Sr at 2.55–2.80 Å
O ×1 at 0.0000 0.4652 0.5000; neighbours 2 Nb at 1.82–2.16 Å, 2 Sr at 2.99 Å
O ×1 at 0.5000 0.4607 0.0000; neighbours 2 Nb at 1.82–2.16 Å, 2 Ba at 3.04 Å
O ×2 at 0.7842 0.9600 0.7195; neighbours 2 Nb at 1.97–2.01 Å, 2 Ba at 2.74–2.89 Å
O ×2 at 0.7229 0.9627 0.2298; neighbours 2 Nb at 1.90–2.17 Å, 2 Sr at 2.65–2.88 Å
O ×2 at 0.7057 0.4588 0.5780; neighbours 2 Nb at 1.85–2.14 Å, 1 Sr at 2.72 Å, 1 Ba at 3.02 Å
O ×2 at 0.7872 0.4588 0.0887; neighbours 2 Nb at 1.82–2.19 Å, 1 Sr at 2.80 Å
O ×2 at 0.5709 0.4605 0.2971; neighbours 2 Nb at 1.86–2.14 Å, 1 Sr at 2.68 Å, 1 Ba at 3.15 Å
O ×2 at 0.0728 0.4647 0.2093; neighbours 2 Nb at 1.81–2.17 Å, 1 Sr at 2.91 Å, 1 Ba at 3.36 Å
Volume 614.9 Å³ per formula unit, formation energy -13339 kJ/mol

BaSrTbNbO6
Space group F-43m (No. 216), 40 atoms in the conventional cell
Cell: a = 8.401 Å
Ba ×4 at 0.0000 0.0000 0.5000; neighbours 12 O at 2.97 Å
Sr ×4 at 0.5000 0.0000 0.5000; neighbours 12 O at 2.97 Å
Tb ×4 at 0.2500 0.7500 0.7500; neighbours 6 O at 2.22 Å
Nb ×4 at 0.2500 0.2500 0.7500; neighbours 6 O at 1.98 Å
O ×24 at 0.9855 0.7500 0.7500; neighbours 1 Nb at 1.98 Å, 1 Tb at 2.22 Å, 2 Sr at 2.97 Å, 2 Ba at 2.97 Å
Volume 148.2 Å³ per formula unit, formation energy -3248 kJ/mol
Same arrangement of atoms: BaEuDySbO6, NaSrBiNbO6, KSrBiZrO6, CaPrMnSbO6

BaSrTbNbO6
Space group P222 (No. 16), 40 atoms in the conventional cell
Cell: a = 8.326 Å, b = 8.372 Å, c = 8.373 Å
Ba ×1 at 0.0000 0.0000 0.5000; neighbours 12 O at 2.85–3.04 Å
Ba ×1 at 0.5000 0.5000 0.0000; neighbours 12 O at 2.86–3.10 Å
Ba ×1 at 0.0000 0.5000 0.0000; neighbours 12 O at 2.71–3.19 Å
Ba ×1 at 0.5000 0.5000 0.5000; neighbours 12 O at 2.73–3.37 Å
Sr ×1 at 0.5000 0.0000 0.0000; neighbours 12 O at 2.55–3.21 Å
Sr ×1 at 0.0000 0.5000 0.5000; neighbours 12 O at 2.53–3.33 Å
Sr ×1 at 0.5000 0.0000 0.5000; neighbours 12 O at 2.58–3.31 Å
Sr ×1 at 0.0000 0.0000 0.0000; neighbours 8 O at 2.61–2.83 Å
Tb ×4 at 0.7503 0.7514 0.2508; neighbours 6 O at 2.23–2.26 Å
Nb ×4 at 0.2484 0.2458 0.7504; neighbours 6 O at 1.97–2.00 Å
O ×4 at 0.7911 0.0141 0.2312; neighbours 1 Nb at 1.97 Å, 1 Tb at 2.23 Å, 3 Sr at 2.61–3.31 Å, 1 Ba at 2.85 Å
O ×4 at 0.0160 0.7174 0.2900; neighbours 1 Nb at 1.99 Å, 1 Tb at 2.25 Å, 1 Sr at 2.53 Å, 2 Ba at 2.95–3.04 Å
O ×4 at 0.7133 0.7763 0.5162; neighbours 1 Nb at 2.00 Å, 1 Tb at 2.25 Å, 2 Sr at 2.58–3.33 Å, 2 Ba at 2.92–3.04 Å
O ×4 at 0.7213 0.4830 0.2603; neighbours 1 Nb at 2.00 Å, 1 Tb at 2.26 Å, 3 Ba at 2.73–3.19 Å, 1 Sr at 3.07 Å
O ×4 at 0.4842 0.7854 0.2163; neighbours 1 Nb at 2.00 Å, 1 Tb at 2.25 Å, 2 Sr at 2.55–2.98 Å, 2 Ba at 3.00–3.37 Å
O ×4 at 0.7827 0.7405 0.9850; neighbours 1 Nb at 1.98 Å, 1 Tb at 2.24 Å, 2 Ba at 2.71–3.10 Å, 2 Sr at 2.83–3.21 Å
Volume 145.9 Å³ per formula unit, formation energy -3276 kJ/mol

BaSrNbWO6
Space group F-43m (No. 216), 40 atoms in the conventional cell
Cell: a = 8.052 Å
Ba ×4 at 0.0000 0.0000 0.0000; neighbours 12 O at 2.85 Å
Sr ×4 at 0.0000 0.0000 0.5000; neighbours 12 O at 2.85 Å
Nb ×4 at 0.2500 0.2500 0.7500; neighbours 6 O at 2.03 Å
W ×4 at 0.7500 0.2500 0.7500; neighbours 6 O at 2.00 Å
O ×24 at 0.9982 0.2500 0.7500; neighbours 1 W at 2.00 Å, 1 Nb at 2.03 Å, 2 Sr at 2.85 Å, 2 Ba at 2.85 Å
Volume 130.5 Å³ per formula unit, formation energy -2759 kJ/mol
Same arrangement of atoms: NaSrCeSbO6, SrTbEuVO6, SrHfSnVO6, NaLaHfNbO6

BaSrYNbO6
Space group P222 (No. 16), 40 atoms in the conventional cell
Cell: a = 8.300 Å, b = 8.337 Å, c = 8.338 Å
Ba ×1 at 0.0000 0.0000 0.0000; neighbours 12 O at 2.86–3.08 Å
Ba ×1 at 0.5000 0.5000 0.5000; neighbours 12 O at 2.85–3.02 Å
Ba ×1 at 0.0000 0.5000 0.0000; neighbours 12 O at 2.73–3.33 Å
Ba ×1 at 0.5000 0.0000 0.0000; neighbours 12 O at 2.71–3.16 Å
Sr ×1 at 0.5000 0.0000 0.5000; neighbours 12 O at 2.61–3.35 Å
Sr ×1 at 0.5000 0.5000 0.0000; neighbours 12 O at 2.55–3.30 Å
Sr ×1 at 0.0000 0.5000 0.5000; neighbours 12 O at 2.59–3.28 Å
Sr ×1 at 0.0000 0.0000 0.5000; neighbours 12 O at 2.57–3.18 Å
Y ×4 at 0.2504 0.2508 0.2514; neighbours 6 O at 2.21–2.24 Å
Nb ×4 at 0.7485 0.7504 0.7460; neighbours 6 O at 1.97–2.00 Å
O ×4 at 0.2806 0.9860 0.2408; neighbours 1 Nb at 1.98 Å, 1 Y at 2.22 Å, 2 Ba at 2.71–3.08 Å, 2 Sr at 2.83–3.18 Å
O ×4 at 0.2237 0.2604 0.9843; neighbours 1 Nb at 2.00 Å, 1 Y at 2.24 Å, 3 Ba at 2.73–3.16 Å, 1 Sr at 3.04 Å
O ×4 at 0.9854 0.2184 0.2832; neighbours 1 Nb at 2.00 Å, 1 Y at 2.23 Å, 2 Sr at 2.57–2.97 Å, 2 Ba at 2.98–3.33 Å
O ×4 at 0.2152 0.5149 0.2752; neighbours 1 Nb at 1.99 Å, 1 Y at 2.23 Å, 2 Sr at 2.59–3.30 Å, 2 Ba at 2.91–3.02 Å
O ×4 at 0.2883 0.2313 0.5131; neighbours 1 Nb at 1.97 Å, 1 Y at 2.21 Å, 3 Sr at 2.61–3.28 Å, 1 Ba at 2.85 Å
O ×4 at 0.5148 0.2879 0.2193; neighbours 1 Nb at 1.99 Å, 1 Y at 2.23 Å, 2 Sr at 2.55–3.35 Å, 2 Ba at 2.94–3.02 Å
Volume 144.2 Å³ per formula unit, formation energy -3315 kJ/mol